# XCl3 in P6_3/m (No. 176): X = La, Ce, Pr, Nd, Eu, Gd and Tb (computed, from a machine-learned potential, ±0.7 kcal/mol per atom)

compound  a (Å)  c (Å)  X–Cl distance (Å)  formation energy from the elements (kcal/mol)
LaCl3     7.434  4.348  2.93               -257
CeCl3     7.391  4.285  2.90               -253
PrCl3     7.366  4.244  2.88               -249
NdCl3     7.341  4.220  2.87               -248
EuCl3     7.327  4.123  2.82               -222
GdCl3     7.304  4.097  2.81               -243
TbCl3     7.304  4.057  2.79               -242